Relaxed crystal structures (computed, ±1.2 kcal/mol per atom)

### Pb4Bi12O21
Space group P-1 (No. 2), 37 atoms in the conventional cell
Cell: a = 7.094 Å, b = 7.410 Å, c = 14.021 Å, α = 92.94 °, β = 97.02 °, γ = 117.80 °
Bi ×2 at 0.7921 0.0247 0.2980; neighbours 4 O at 2.11–2.30 Å
Bi ×2 at 0.5159 0.8080 0.5685; neighbours 6 O at 2.08–2.91 Å
Bi ×2 at 0.5184 0.7458 0.0456; neighbours 5 O at 2.13–2.46 Å
Bi ×2 at 0.0645 0.2754 0.5298; neighbours 5 O at 2.11–2.62 Å
Bi ×2 at 0.2463 0.9949 0.1744; neighbours 5 O at 2.11–2.84 Å
Bi ×2 at 0.3418 0.5633 0.3079; neighbours 5 O at 2.15–2.48 Å
Pb ×2 at 0.0235 0.2905 0.0597; neighbours 4 O at 2.19–2.99 Å
Pb ×2 at 0.7472 0.4890 0.2043; neighbours 4 O at 2.22–2.51 Å
O ×2 at 0.4669 0.8193 0.8787; neighbours 2 Bi at 2.11–2.45 Å, 1 Pb at 2.22 Å
O ×2 at 0.2120 0.7475 0.0745; neighbours 2 Bi at 2.15–2.27 Å, 2 Pb at 2.27–2.99 Å
O ×2 at 0.5309 0.6576 0.6884; neighbours 3 Bi at 2.08–2.79 Å, 1 Pb at 2.50 Å
O ×2 at 0.3069 0.5265 0.4733; neighbours 3 Bi at 2.13–2.38 Å
O ×2 at 0.5035 0.5995 0.1803; neighbours 2 Bi at 2.20 Å, 1 Pb at 2.23 Å
O ×2 at 0.0822 0.0918 0.4148; neighbours 4 Bi at 2.11–2.62 Å
O ×2 at 0.4307 0.9230 0.2853; neighbours 4 Bi at 2.16–2.65 Å
O ×2 at 0.7130 0.5472 0.0298; neighbours 2 Bi at 2.13–2.46 Å, 2 Pb at 2.27–2.51 Å
O ×2 at 0.6572 0.7749 0.3854; neighbours 4 Bi at 2.15–2.91 Å
O ×2 at 0.1930 0.7505 0.5978; neighbours 3 Bi at 2.11–2.33 Å
O ×1 at 0.0000 0.0000 0.0000; neighbours 2 Pb at 2.19 Å, 2 Bi at 2.84 Å
Volume 642.2 Å³ per formula unit, formation energy -937 kcal/mol

### CdB2O4
Space group Pna2_1 (No. 33), 84 atoms in the conventional cell
Cell: a = 11.143 Å, b = 6.334 Å, c = 11.155 Å
Cd ×4 at 0.0267 0.1608 0.7645; neighbours 6 O at 2.21–2.46 Å
Cd ×4 at 0.0748 0.5590 0.9935; neighbours 6 O at 2.23–2.41 Å
Cd ×4 at 0.2493 0.1185 0.2215; neighbours 5 O at 2.19–2.48 Å
B ×4 at 0.0260 0.3721 0.2453; neighbours 3 O at 1.34–1.43 Å
B ×4 at 0.0455 0.0268 0.0211; neighbours 3 O at 1.35–1.37 Å
B ×4 at 0.1309 0.7390 0.4624; neighbours 4 O at 1.44–1.55 Å
B ×4 at 0.1706 0.0850 0.5597; neighbours 4 O at 1.44–1.54 Å
B ×4 at 0.2135 0.6096 0.2602; neighbours 4 O at 1.45–1.52 Å
B ×4 at 0.2418 0.4085 0.4525; neighbours 4 O at 1.45–1.50 Å
O ×4 at 0.9948 0.7914 0.4674; neighbours 2 B at 1.37–1.55 Å, 2 Cd at 2.30–2.37 Å
O ×4 at 0.0350 0.1286 0.5504; neighbours 2 B at 1.37–1.54 Å, 2 Cd at 2.40 Å
O ×4 at 0.0528 0.1657 0.2424; neighbours 1 B at 1.34 Å, 2 Cd at 2.22–2.26 Å
O ×4 at 0.0743 0.5363 0.7938; neighbours 1 B at 1.37 Å, 3 Cd at 2.19–2.46 Å
O ×4 at 0.1069 0.5196 0.1920; neighbours 2 B at 1.43–1.52 Å, 1 Cd at 2.26 Å
O ×4 at 0.1316 0.5153 0.4860; neighbours 2 B at 1.44 Å, 1 Cd at 2.35 Å
O ×4 at 0.1639 0.9886 0.0373; neighbours 2 B at 1.35–1.50 Å, 1 Cd at 2.41 Å
O ×4 at 0.1696 0.7832 0.3374; neighbours 2 B at 1.48 Å, 1 Cd at 2.36 Å
O ×4 at 0.1892 0.8585 0.5565; neighbours 2 B at 1.45 Å, 1 Cd at 2.48 Å
O ×4 at 0.2020 0.1895 0.6729; neighbours 2 B at 1.45–1.47 Å, 1 Cd at 2.21 Å
O ×4 at 0.2243 0.9496 0.8288; neighbours 2 B at 1.45 Å, 1 Cd at 2.43 Å
O ×4 at 0.2355 0.1804 0.4625; neighbours 2 B at 1.44 Å, 1 Cd at 2.28 Å
Volume 65.6 Å³ per formula unit, formation energy -383 kcal/mol

### Na6Y2Ta6Si9S3O48
Space group P1 (No. 1), 222 atoms in the conventional cell
Cell: a = 8.906 Å, b = 15.343 Å, c = 22.403 Å, α = 89.90 °, β = 89.90 °, γ = 89.96 °
Na: neighbours 5 to 8 O at 2.22–3.04 Å
Y: neighbours 6 O at 2.09–2.48 Å
Ta: neighbours 6 O at 1.84–2.37 Å
Si: neighbours 4 O at 1.57–1.70 Å
S: neighbours 4 O at 1.44–1.52 Å
O: neighbours 0 to 1 Si at 1.57–1.70 Å, 0 to 1 Ta at 1.84–2.37 Å, 0 to 1 S at 1.44–1.52 Å, 0 to 1 Y at 2.09–2.48 Å, 0 to 3 Na at 2.22–3.04 Å
Volume 1020.4 Å³ per formula unit, formation energy -4809 kcal/mol

### YCuGe
Space group P-6m2 (No. 187), 3 atoms in the conventional cell
Cell: a = 4.169 Å, c = 3.743 Å
Y ×1 at 0.6667 0.3333 0.5000; neighbours 6 Ge at 3.05 Å, 6 Cu at 3.05 Å, 8 Y at 3.74–4.17 Å
Cu ×1 at 0.0000 0.0000 0.0000; neighbours 3 Ge at 2.41 Å, 6 Y at 3.05 Å
Ge ×1 at 0.3333 0.6667 0.0000; neighbours 3 Cu at 2.41 Å, 6 Y at 3.05 Å
Volume 56.4 Å³ per formula unit, formation energy -50 kcal/mol
Same arrangement of atoms: TmNiAs, DyCuGe, HoCuGe, NdFeGe

### BiTe2Br4
Space group P-1 (No. 2), 14 atoms in the conventional cell
Cell: a = 7.201 Å, b = 7.576 Å, c = 9.020 Å, α = 93.16 °, β = 101.74 °, γ = 93.11 °
Bi ×2 at 0.2833 0.0951 0.6145; neighbours 6 Br at 2.65–3.17 Å
Te ×2 at 0.8917 0.5483 0.7974; neighbours 2 Te at 2.68–2.71 Å
Te ×2 at 0.7687 0.3691 0.0111; neighbours 2 Te at 2.68–2.71 Å
Br ×2 at 0.5528 0.5642 0.3151; neighbours 1 Bi at 2.77 Å
Br ×2 at 0.8119 0.9105 0.1167; neighbours 1 Bi at 2.65 Å
Br ×2 at 0.6217 0.9433 0.7132; neighbours 2 Bi at 2.75–3.17 Å
Br ×2 at 0.0757 0.7433 0.5382; neighbours 2 Bi at 2.96–3.03 Å
Volume 240.0 Å³ per formula unit, formation energy -71 kcal/mol

### SbSBr
Space group Pnma (No. 62), 12 atoms in the conventional cell
Cell: a = 8.174 Å, b = 3.916 Å, c = 9.695 Å
Sb ×4 at 0.6235 0.2500 0.3672; neighbours 3 S at 2.48–2.65 Å, 2 Br at 2.92 Å
S ×4 at 0.3371 0.2500 0.4519; neighbours 3 Sb at 2.48–2.65 Å
Br ×4 at 0.0145 0.2500 0.6766; neighbours 2 Sb at 2.92 Å
Volume 77.6 Å³ per formula unit, formation energy -34 kcal/mol